Crystal structures (computed, ±4 kJ/mol per atom)

### AlTi2O4
Space group Imm2 (No. 44), 28 atoms in the conventional cell
Cell: a = 5.657 Å, b = 5.998 Å, c = 8.070 Å
Ti ×4; neighbours 6 O at 1.98–2.06 Å, 3 Ti at 2.70–2.85 Å
Ti ×4; neighbours 6 O at 2.13–2.27 Å, 3 Ti at 2.54–2.70 Å
Al ×4; neighbours 6 O at 1.89–1.94 Å
O ×4; neighbours 1 Al at 1.89 Å, 3 Ti at 1.98–2.13 Å
O ×4; neighbours 2 Al at 1.94 Å, 3 Ti at 2.00–2.13 Å
O ×4; neighbours 2 Al at 1.94 Å, 3 Ti at 2.06–2.27 Å
O ×4; neighbours 1 Al at 1.90 Å, 3 Ti at 2.04–2.18 Å
Volume 68.5 Å³ per formula unit, formation energy -1982 kJ/mol

---

### Y2HfO5
Space group Pnma (No. 62), 32 atoms in the conventional cell
Cell: a = 7.455 Å, b = 3.724 Å, c = 15.638 Å
Y ×4; neighbours 8 O at 2.30–2.94 Å
Y ×4; neighbours 6 O at 2.17–2.37 Å
Hf ×4; neighbours 6 O at 1.98–2.29 Å
O ×4; neighbours 4 Y at 2.17–2.34 Å
O ×4; neighbours 3 Hf at 1.98–2.29 Å, 1 Y at 2.94 Å
O ×4; neighbours 1 Hf at 2.09 Å, 3 Y at 2.33–2.52 Å
O ×4; neighbours 1 Hf at 2.10 Å, 3 Y at 2.30 Å
O ×4; neighbours 1 Hf at 2.02 Å, 3 Y at 2.37–2.54 Å
Volume 108.5 Å³ per formula unit, formation energy -3041 kJ/mol

---

### Y9U5O28
Space group P-1 (No. 2), 42 atoms in the conventional cell
Cell: a = 6.475 Å, b = 7.447 Å, c = 11.728 Å, α = 73.03 °, β = 80.44 °, γ = 73.95 °
Y ×2; neighbours 8 O at 2.30–2.36 Å
Y ×2; neighbours 8 O at 2.30–2.38 Å
Y ×2; neighbours 8 O at 2.30–2.36 Å
Y ×2; neighbours 8 O at 2.29–2.41 Å
Y ×1; neighbours 8 O at 2.29–2.37 Å
U ×2; neighbours 8 O at 2.10–2.29 Å
U ×2; neighbours 8 O at 2.13–2.36 Å
U ×1; neighbours 8 O at 2.11–2.34 Å
O ×2; neighbours 1 U at 2.10 Å, 3 Y at 2.35–2.38 Å
O ×2; neighbours 2 U at 2.26–2.27 Å, 2 Y at 2.33 Å
O ×2; neighbours 1 U at 2.11 Å, 3 Y at 2.34–2.37 Å
O ×2; neighbours 1 U at 2.20 Å, 3 Y at 2.30 Å
O ×2; neighbours 2 U at 2.25–2.29 Å, 2 Y at 2.32–2.34 Å
O ×2; neighbours 1 U at 2.20 Å, 3 Y at 2.29 Å
O ×2; neighbours 2 U at 2.22–2.29 Å, 2 Y at 2.32–2.34 Å
O ×2; neighbours 1 U at 2.13 Å, 3 Y at 2.33–2.36 Å
O ×2; neighbours 1 U at 2.15 Å, 3 Y at 2.29–2.37 Å
O ×2; neighbours 2 U at 2.21–2.34 Å, 2 Y at 2.32 Å
O ×2; neighbours 1 U at 2.11 Å, 3 Y at 2.32–2.41 Å
O ×2; neighbours 1 U at 2.14 Å, 3 Y at 2.30–2.36 Å
O ×2; neighbours 2 U at 2.16–2.36 Å, 2 Y at 2.35–2.37 Å
O ×2; neighbours 2 U at 2.22–2.30 Å, 2 Y at 2.33–2.35 Å
Volume 517.6 Å³ per formula unit, formation energy -15474 kJ/mol

---

### Ba2MgCu3F14
Space group P-1 (No. 2), 40 atoms in the conventional cell
Cell: a = 5.138 Å, b = 7.289 Å, c = 14.187 Å, α = 88.56 °, β = 89.87 °, γ = 69.71 °
Ba ×2; neighbours 12 F at 2.65–3.31 Å
Ba ×2; neighbours 12 F at 2.62–3.28 Å
Mg ×2; neighbours 6 F at 2.04–2.16 Å
Cu ×2; neighbours 6 F at 1.84–1.90 Å
Cu ×2; neighbours 6 F at 1.85–1.91 Å
Cu ×1; neighbours 6 F at 1.90–2.23 Å
Cu ×1; neighbours 6 F at 1.88–2.25 Å
F ×2; neighbours 1 Cu at 1.85 Å, 1 Mg at 2.12 Å, 1 Ba at 2.71 Å
F ×2; neighbours 2 Cu at 1.89–2.25 Å, 2 Ba at 2.72–2.80 Å
F ×2; neighbours 1 Cu at 1.88 Å, 3 Ba at 2.66–3.18 Å
F ×2; neighbours 1 Cu at 1.88 Å, 1 Mg at 2.04 Å, 1 Ba at 2.68 Å
F ×2; neighbours 1 Cu at 1.90 Å, 1 Mg at 2.05 Å, 1 Ba at 2.68 Å
F ×2; neighbours 2 Cu at 1.89–2.23 Å, 2 Ba at 2.72–2.82 Å
F ×2; neighbours 1 Cu at 1.84 Å, 1 Mg at 2.16 Å, 1 Ba at 2.70 Å
F ×2; neighbours 1 Cu at 1.88 Å, 2 Ba at 2.65–2.79 Å
F ×2; neighbours 1 Cu at 1.88 Å, 1 Mg at 2.10 Å, 2 Ba at 2.92–3.28 Å
F ×2; neighbours 1 Cu at 1.86 Å, 3 Ba at 2.66–3.23 Å
F ×2; neighbours 1 Cu at 1.88 Å, 1 Mg at 2.11 Å, 2 Ba at 2.94–3.31 Å
F ×2; neighbours 2 Cu at 1.90–1.94 Å, 1 Ba at 2.76 Å
F ×2; neighbours 2 Cu at 1.91 Å, 1 Ba at 2.75 Å
F ×2; neighbours 1 Cu at 1.88 Å, 2 Ba at 2.62–2.75 Å
Volume 249.1 Å³ per formula unit, formation energy -5262 kJ/mol

---

### LiTiP2O7
Space group P2_1/c (No. 14), 44 atoms in the conventional cell
Cell: a = 6.961 Å, b = 8.205 Å, c = 8.964 Å, β = 113.75 °
Li ×4; neighbours 4 O at 1.89–2.12 Å
Ti ×4; neighbours 6 O at 1.94–2.13 Å
P ×4; neighbours 4 O at 1.51–1.59 Å
P ×4; neighbours 4 O at 1.47–1.60 Å
O ×4; neighbours 1 P at 1.51 Å, 1 Li at 2.02 Å, 1 Ti at 2.11 Å
O ×4; neighbours 1 P at 1.53 Å, 1 Ti at 1.94 Å
O ×4; neighbours 1 P at 1.51 Å, 1 Ti at 2.04 Å, 1 Li at 2.12 Å
O ×4; neighbours 2 P at 1.59 Å
O ×4; neighbours 1 P at 1.53 Å, 1 Ti at 2.01 Å, 1 Li at 2.07 Å
O ×4; neighbours 1 P at 1.47 Å, 1 Li at 1.89 Å
O ×4; neighbours 1 P at 1.55 Å, 2 Ti at 2.08–2.13 Å
Volume 117.2 Å³ per formula unit, formation energy -2907 kJ/mol

---

### Rb2MnS2
Space group Ibam (No. 72), 20 atoms in the conventional cell
Cell: a = 7.049 Å, b = 13.123 Å, c = 6.278 Å
Rb ×8; neighbours 6 S at 3.29–3.80 Å
Mn ×4; neighbours 4 S at 2.44 Å
S ×8; neighbours 2 Mn at 2.44 Å, 6 Rb at 3.29–3.80 Å
Volume 145.2 Å³ per formula unit, formation energy -645 kJ/mol

Crystal structure (±0.03 eV/atom)

### Fe5WP6O24
Space group R3 (No. 146), 108 atoms in the conventional cell
Cell: a = 8.568 Å, c = 20.508 Å
Fe ×3 at 0.0000 0.0000 0.0029
Fe ×3 at 0.0000 0.0000 0.3566
Fe ×3 at 0.0000 0.0000 0.5010
Fe ×3 at 0.0000 0.0000 0.1447
Fe ×3 at 0.0000 0.0000 0.6435
P ×9 at 0.3321 0.3683 0.4148
P ×9 at 0.9561 0.3290 0.5830
W ×3 at 0.0000 0.0000 0.8570
O ×9 at 0.1996 0.1894 0.6895
O ×9 at 0.5003 0.3506 0.4092
O ×9 at 0.0091 0.8128 0.8109
O ×9 at 0.1644 0.1853 0.4264
O ×9 at 0.8671 0.3429 0.5219
O ×9 at 0.1531 0.4993 0.5884
O ×9 at 0.9824 0.1659 0.5759
O ×9 at 0.9981 0.1963 0.3115
Volume 434.6 Å³ per formula unit, formation energy -2.217 eV/atom
Same arrangement of atoms: NiMn5P6O24, Fe5SnP6O24, Fe5SbP6O24, NiFe5P6O24